Reactions of RbCl with chlorides of the 3d metals (computed, ±5 kJ/mol)

Mn: reaction MnCl2 + 2 RbCl → Rb2MnCl4; energy per formula unit of product -34 kJ/mol. Co: reaction CoCl2 + 2 RbCl → Rb2CoCl4; energy per formula unit of product -28 kJ/mol. Cu: reaction CuCl2 + 2 RbCl → Rb2CuCl4; energy per formula unit of product -23 kJ/mol. Zn: reaction ZnCl2 + 2 RbCl → Rb2ZnCl4; energy per formula unit of product -50 kJ/mol.

Reactions of ErCl3 with chlorides of the alkali metals (±7 kJ/mol)

element,reaction,energy per formula unit of product (kJ/mol),change in volume (%)
K,KCl + 2 ErCl3 ⟶ KEr2Cl7,-126,-15.1
Rb,RbCl + 2 ErCl3 ⟶ RbEr2Cl7,-145,-15.7
Cs,CsCl + 2 ErCl3 ⟶ CsEr2Cl7,-159,-11.9

Reactions of TbCl3 with chlorides of the alkali metals

| element | reaction | energy per formula unit of product (kJ/mol) |
| --- | --- | --- |
| K | KCl + 2 TbCl3 = KTb2Cl7 | -26 |
| Rb | RbCl + 2 TbCl3 = RbTb2Cl7 | -43 |
| Cs | CsCl + 2 TbCl3 = CsTb2Cl7 | -58 |

ZCl4 in I4_1/amd (No. 141): Z = Th, Pa, U and Np (±0.04 eV/atom)

compound,a (Å),c (Å),formation energy (eV/atom)
ThCl4,8.474,7.436,-2.476
PaCl4,8.376,7.425,-2.220
UCl4,8.297,7.424,-2.140
NpCl4,8.244,7.436,-2.079

Reactions of TiCl4 with chlorides of the alkali metals (±0.07 eV)

element: K, Rb, Cs
reaction: 2 KCl + TiCl4 -> K2TiCl6, 2 RbCl + TiCl4 -> Rb2TiCl6, 2 CsCl + TiCl4 -> Cs2TiCl6
reaction energy per formula unit formed (eV): -0.67, -1.06, -1.33
change in volume (%): -14.0, -15.9, -6.8

Reactions of AlCl3 with chlorides of the lanthanides (±0.12 eV)

element  reaction                      reaction energy per formula unit formed (eV)
Tb       TbCl3 + 3 AlCl3 -> TbAl3Cl12  0.31
Dy       DyCl3 + 3 AlCl3 -> DyAl3Cl12  0.27
Ho       HoCl3 + 3 AlCl3 -> HoAl3Cl12  -0.17

Reactions of LaCl3 with chlorides of the alkali metals (±0.06 eV)

element: K, Rb, Cs
reaction: 2 KCl + LaCl3 = K2LaCl5, 2 RbCl + LaCl3 = Rb2LaCl5, 2 CsCl + LaCl3 = Cs2LaCl5
energy per formula unit of product (eV): -0.23, -0.36, -0.38

Reactions of LiCl with chlorides of the 3d metals (±5 kJ/mol)

| element | reaction | reaction energy per formula unit formed (kJ/mol) | change in volume (%) |
| --- | --- | --- | --- |
| Mn | MnCl2 + 2 LiCl ⟶ Li2MnCl4 | −2 | 5.1 |
| Fe | FeCl2 + 2 LiCl ⟶ Li2FeCl4 | −3 | 5.5 |
| Co | CoCl2 + 2 LiCl ⟶ Li2CoCl4 | 0 | 1.7 |
| Zn | ZnCl2 + 2 LiCl ⟶ Li2ZnCl4 | −6 | −1.6 |